## Relaxed crystal structure (calculated, machine-learned potential, ±3 kJ/mol per atom)

### Li4NiSi2O7
Space group Cc (No. 9), 56 atoms in the conventional cell
Cell: a = 13.085 Å, b = 5.395 Å, c = 7.885 Å, β = 95.65 °
Li ×4; neighbours 4 O at 1.89–2.10 Å
Li ×4; neighbours 4 O at 1.88–2.01 Å
Li ×4; neighbours 4 O at 1.96–2.00 Å
Li ×4; neighbours 4 O at 1.88–2.14 Å
Si ×4; neighbours 4 O at 1.60–1.71 Å
Si ×4; neighbours 4 O at 1.62–1.68 Å
Ni ×4; neighbours 4 O at 1.94–1.97 Å
O ×4; neighbours 2 Si at 1.68–1.71 Å, 2 Li at 2.10–2.14 Å
O ×4; neighbours 1 Si at 1.60 Å, 3 Li at 1.88–1.90 Å
O ×4; neighbours 1 Si at 1.60 Å, 3 Li at 1.89–1.96 Å
O ×4; neighbours 1 Si at 1.63 Å, 1 Ni at 1.96 Å, 2 Li at 1.97–2.01 Å
O ×4; neighbours 1 Si at 1.62 Å, 1 Ni at 1.94 Å, 2 Li at 1.97–2.00 Å
O ×4; neighbours 1 Si at 1.63 Å, 1 Ni at 1.97 Å, 2 Li at 1.99 Å
O ×4; neighbours 1 Si at 1.62 Å, 2 Li at 1.94–2.01 Å, 1 Ni at 1.95 Å
Volume 138.5 Å³ per formula unit, formation energy -3514 kJ/mol